## Relaxed crystal structures (computed, ±0.9 kcal/mol per atom)

### SrAsO3
Space group Amm2 (No. 38), 10 atoms in the conventional cell
Cell: a = 3.685 Å, b = 5.875 Å, c = 6.305 Å
Sr ×2 at 0.0000 0.0000 0.0588; neighbours 11 O at 2.55–3.15 Å
As ×2 at 0.5000 0.0000 0.5473; neighbours 4 O at 1.72–1.92 Å
O ×2 at 0.0000 0.0000 0.4628; neighbours 2 As at 1.92 Å, 3 Sr at 2.55–3.00 Å
O ×4 at 0.5000 0.7692 0.7155; neighbours 1 As at 1.72 Å, 4 Sr at 2.62–3.15 Å
Volume 68.2 Å³ per formula unit, formation energy -251 kcal/mol

---

### Sr4As2O
Space group I4/mmm (No. 139), 14 atoms in the conventional cell
Cell: a = 4.817 Å, c = 16.249 Å
Sr ×4 at 0.5000 0.5000 0.1733; neighbours 1 O at 2.82 Å, 5 As at 3.10–3.46 Å
Sr ×4 at 0.5000 0.0000 0.5000; neighbours 2 O at 2.41 Å, 4 As at 3.27 Å
As ×4 at 0.5000 0.5000 0.3641; neighbours 9 Sr at 3.10–3.46 Å
O ×2 at 0.5000 0.5000 0.0000; neighbours 6 Sr at 2.41–2.82 Å
Volume 188.5 Å³ per formula unit, formation energy -298 kcal/mol
Same arrangement of atoms: Ca4Bi2O, Ca4Sb2O, Ba4As2O, Yb4Sb2O

---

### SrAs2O6
Space group P6_3/mcm (No. 193), 18 atoms in the conventional cell
Cell: a = 4.836 Å, c = 10.835 Å
Sr ×2 at 0.0000 0.0000 0.2500; neighbours 6 O at 2.50 Å
As ×4 at 0.6667 0.3333 0.0000; neighbours 6 O at 1.82 Å, 3 As at 2.79 Å
O ×12 at 0.6173 0.6173 0.0948; neighbours 2 As at 1.82 Å, 1 Sr at 2.50 Å
Volume 109.7 Å³ per formula unit, formation energy -432 kcal/mol

---

### Sr2As2O7
Space group P4_1 (No. 76), 88 atoms in the conventional cell
Cell: a = 7.080 Å, c = 25.507 Å
Sr ×4 at 0.1204 0.7588 0.5124; neighbours 9 O at 2.50–3.20 Å
Sr ×4 at 0.2426 0.7246 0.8730; neighbours 7 O at 2.50–2.80 Å
Sr ×4 at 0.1008 0.3391 0.6251; neighbours 8 O at 2.48–3.11 Å
Sr ×4 at 0.5223 0.1514 0.5208; neighbours 9 O at 2.51–2.98 Å
As ×4 at 0.2497 0.8493 0.6375; neighbours 4 O at 1.65–1.77 Å
As ×4 at 0.0088 0.2812 0.4963; neighbours 4 O at 1.65–1.78 Å
As ×4 at 0.3118 0.5986 0.7384; neighbours 4 O at 1.64–1.78 Å
As ×4 at 0.2595 0.3558 0.3947; neighbours 4 O at 1.65–1.76 Å
O ×4 at 0.1971 0.7579 0.7746; neighbours 1 As at 1.67 Å, 3 Sr at 2.54–2.98 Å
O ×4 at 0.4042 0.8865 0.5894; neighbours 1 As at 1.66 Å, 3 Sr at 2.59–2.95 Å
O ×4 at 0.0786 0.7099 0.6144; neighbours 1 As at 1.67 Å, 3 Sr at 2.54–2.64 Å
O ×4 at 0.9669 0.4482 0.5405; neighbours 1 As at 1.66 Å, 2 Sr at 2.48–2.55 Å
O ×4 at 0.1589 0.1221 0.5205; neighbours 1 As at 1.67 Å, 3 Sr at 2.58–3.11 Å
O ×4 at 0.1261 0.4259 0.4495; neighbours 2 As at 1.76–1.78 Å, 1 Sr at 2.85 Å
O ×4 at 0.4965 0.4939 0.7642; neighbours 1 As at 1.64 Å, 2 Sr at 2.51–3.20 Å
O ×4 at 0.1704 0.0357 0.6695; neighbours 1 As at 1.65 Å, 2 Sr at 2.48–2.50 Å
O ×4 at 0.1552 0.4368 0.7181; neighbours 1 As at 1.68 Å, 3 Sr at 2.50–2.62 Å
O ×4 at 0.8201 0.1952 0.4668; neighbours 1 As at 1.65 Å, 2 Sr at 2.50–2.54 Å
O ×4 at 0.3255 0.5515 0.3647; neighbours 1 As at 1.65 Å, 2 Sr at 2.48–2.75 Å
O ×4 at 0.3915 0.7171 0.6811; neighbours 2 As at 1.77 Å, 1 Sr at 2.80 Å
O ×4 at 0.1165 0.2256 0.3570; neighbours 1 As at 1.67 Å, 3 Sr at 2.60–2.84 Å
O ×4 at 0.4370 0.2209 0.4160; neighbours 1 As at 1.67 Å, 3 Sr at 2.55–2.78 Å
Volume 159.8 Å³ per formula unit, formation energy -615 kcal/mol

---

### Sr3As2O8
Space group P-1 (No. 2), 52 atoms in the conventional cell
Cell: a = 7.011 Å, b = 9.758 Å, c = 11.995 Å, α = 89.32 °, β = 89.99 °, γ = 83.77 °
Sr ×2 at 0.6755 0.9450 0.3772; neighbours 8 O at 2.44–2.97 Å
Sr ×2 at 0.1814 0.9801 0.1247; neighbours 7 O at 2.44–2.74 Å
Sr ×2 at 0.6136 0.6827 0.0955; neighbours 8 O at 2.45–3.17 Å
Sr ×2 at 0.6191 0.6728 0.6626; neighbours 7 O at 2.46–2.85 Å
Sr ×2 at 0.1640 0.7027 0.3848; neighbours 7 O at 2.44–3.08 Å
Sr ×2 at 0.1226 0.6584 0.8351; neighbours 7 O at 2.41–2.84 Å
As ×2 at 0.9023 0.9154 0.6324; neighbours 4 O at 1.66–1.70 Å
As ×2 at 0.3842 0.9181 0.8639; neighbours 4 O at 1.67–1.69 Å
As ×2 at 0.6806 0.6030 0.3899; neighbours 4 O at 1.68–1.70 Å
As ×2 at 0.1668 0.6070 0.1079; neighbours 4 O at 1.68 Å
O ×2 at 0.5607 0.9270 0.1816; neighbours 1 As at 1.68 Å, 3 Sr at 2.49–2.74 Å
O ×2 at 0.6765 0.9339 0.5801; neighbours 1 As at 1.69 Å, 3 Sr at 2.44–2.79 Å
O ×2 at 0.0328 0.9404 0.3103; neighbours 1 As at 1.68 Å, 3 Sr at 2.50–2.63 Å
O ×2 at 0.5696 0.8512 0.9420; neighbours 1 As at 1.67 Å, 2 Sr at 2.45–2.64 Å
O ×2 at 0.1700 0.9182 0.9288; neighbours 1 As at 1.69 Å, 3 Sr at 2.44–2.84 Å
O ×2 at 0.8753 0.8081 0.7423; neighbours 1 As at 1.70 Å, 3 Sr at 2.41–2.62 Å
O ×2 at 0.0694 0.8522 0.5433; neighbours 1 As at 1.66 Å, 2 Sr at 2.46–2.97 Å
O ×2 at 0.9572 0.6644 0.0469; neighbours 1 As at 1.68 Å, 2 Sr at 2.47–2.79 Å
O ×2 at 0.3576 0.8219 0.7496; neighbours 1 As at 1.69 Å, 3 Sr at 2.46–2.71 Å
O ×2 at 0.8303 0.7016 0.3261; neighbours 1 As at 1.68 Å, 3 Sr at 2.44–3.17 Å
O ×2 at 0.5009 0.7183 0.4363; neighbours 1 As at 1.69 Å, 3 Sr at 2.46–2.85 Å
O ×2 at 0.2679 0.7324 0.1752; neighbours 1 As at 1.69 Å, 3 Sr at 2.49–2.64 Å
O ×2 at 0.7688 0.5206 0.5057; neighbours 1 As at 1.68 Å, 2 Sr at 2.53–2.56 Å
O ×2 at 0.8526 0.5177 0.7952; neighbours 1 As at 1.69 Å, 3 Sr at 2.51–3.08 Å
O ×2 at 0.3179 0.5606 0.0018; neighbours 1 As at 1.69 Å, 3 Sr at 2.54–2.75 Å
O ×2 at 0.3840 0.5042 0.7109; neighbours 1 As at 1.70 Å, 3 Sr at 2.51–2.93 Å
Volume 203.9 Å³ per formula unit, formation energy -785 kcal/mol

---

### SrU2As2O20
Space group Pc (No. 7), 50 atoms in the conventional cell
Cell: a = 7.206 Å, b = 7.224 Å, c = 15.283 Å, β = 99.38 °
Sr ×2 at 0.6455 0.2616 0.7471; neighbours 8 O at 2.50–2.83 Å
U ×2 at 0.3692 0.7840 0.4336; neighbours 6 O at 1.78–2.32 Å
U ×2 at 0.8874 0.7185 0.0479; neighbours 6 O at 1.79–2.34 Å
As ×2 at 0.8771 0.7828 0.4876; neighbours 4 O at 1.67–1.70 Å
As ×2 at 0.3802 0.2832 0.4958; neighbours 4 O at 1.67–1.71 Å
O ×2 at 0.4250 0.7923 0.5511; neighbours 1 U at 1.78 Å
O ×2 at 0.3397 0.7710 0.3136; neighbours 1 U at 1.81 Å, 1 Sr at 2.58 Å
O ×2 at 0.8309 0.7214 0.9294; neighbours 1 U at 1.79 Å
O ×2 at 0.9253 0.7164 0.1691; neighbours 1 U at 1.83 Å, 1 Sr at 2.51 Å
O ×2 at 0.6795 0.7936 0.4105; neighbours 1 As at 1.70 Å, 1 U at 2.32 Å, 1 Sr at 2.50 Å
O ×2 at 0.0538 0.7725 0.4285; neighbours 1 As at 1.68 Å, 1 U at 2.26 Å
O ×2 at 0.8684 0.5918 0.5487; neighbours 1 As at 1.67 Å, 1 U at 2.25 Å
O ×2 at 0.8933 0.9696 0.5527; neighbours 1 As at 1.67 Å, 1 U at 2.25 Å
O ×2 at 0.3944 0.4729 0.4344; neighbours 1 As at 1.67 Å, 1 U at 2.25 Å
O ×2 at 0.3625 0.0970 0.4298; neighbours 1 As at 1.67 Å, 1 U at 2.26 Å
O ×2 at 0.1977 0.2980 0.5510; neighbours 1 As at 1.68 Å, 1 U at 2.23 Å
O ×2 at 0.5770 0.2670 0.5743; neighbours 1 As at 1.71 Å, 1 U at 2.34 Å, 1 Sr at 2.61 Å
O ×2 at 0.2532 0.9924 0.6774; neighbours 1 O at 1.21 Å
O ×2 at 0.8300 0.9147 0.7520; neighbours 1 O at 1.20 Å, 1 Sr at 2.83 Å
O ×2 at 0.9422 0.4744 0.8228; neighbours 1 Sr at 2.73 Å
O ×2 at 0.4174 0.5426 0.7005; neighbours 1 O at 1.28 Å, 1 Sr at 2.64 Å
O ×2 at 0.7675 0.7708 0.7201; neighbours 1 O at 1.20 Å
O ×2 at 0.4112 0.9497 0.7100; neighbours 1 O at 1.21 Å, 1 Sr at 2.82 Å
O ×2 at 0.2677 0.5557 0.7352; neighbours 2 O at 1.25–1.28 Å
O ×2 at 0.1378 0.6488 0.6927; neighbours 1 O at 1.25 Å
Volume 392.5 Å³ per formula unit, formation energy -925 kcal/mol